## Solid-state reactions, energies at 0 K (computed, from a machine-learned potential)

CsF + 4 LuF3 ⟶ CsLu4F13   -16 ± 13 kJ/mol
6 HgS + Cs2S ⟶ Cs2Hg6S7   -155 ± 30 kJ/mol


AgI + 2 RbI -> Rb2AgI3   -9 ± 4 kJ/mol
3 HgSe + Cs2Se -> Cs2Hg3Se4   -131 ± 30 kJ/mol
Nb2O5 + 3 Gd2O3 -> 2 Gd3NbO7   -235 ± 40 kJ/mol
5 SrO + 3 IrO2 -> Sr5Ir3O11   -88 ± 30 kJ/mol
Ag2O + K2O -> 2 KAgO   -132 ± 10 kJ/mol
PbO + 3 SO3 -> PbS3O10   -290 ± 30 kJ/mol
5 B2O3 + 3 Ag2O -> 2 Ag3B5O9   -178 ± 50 kJ/mol
2 BaO + 3 Ga2O3 -> Ba2Ga6O11   -248 ± 30 kJ/mol


3 GeS2 + 2 La2S3 -> La4Ge3S12   -85 ± 40 kJ/mol
B2S3 + 3 Tl2S -> 2 Tl3BS3   -47 ± 30 kJ/mol
CoF3 + MgF2 -> MgCoF5   27 ± 5 kJ/mol
5 Na2O + Sb2O5 -> 2 Na5SbO5   -685 ± 40 kJ/mol
As2O5 + 3 SrO -> Sr3As2O8   -643 ± 20 kJ/mol
Li3N + 2 Zr3N4 -> 3 LiZr2N3   -86 ± 60 kJ/mol


2 Rb2O + N2O5 -> Rb4N2O7   -446 ± 40 kJ/mol
3 Na2O + PbO -> Na6PbO4   -20 ± 18 kJ/mol
3 KF + LuF3 -> K3LuF6   -60 ± 7 kJ/mol
Ga2O3 + PbO -> PbGa2O4   15 ± 11 kJ/mol
CsCl + 2 TmCl3 -> CsTm2Cl7   -72 ± 7 kJ/mol
6 K2Se + In2Se3 -> K12In2Se9   -271 ± 70 kJ/mol


2 BaF2 + NiF2 -> Ba2NiF6
Formation energies (kJ/mol): BaF2 -1214; NiF2 -660; Ba2NiF6 -3091.
ΔE = 1×(-3091) − 2×(-1214) − 1×(-660) = -3 ± 6 kJ/mol

InI3 + KI -> KInI4
Formation energies (kJ/mol): InI3 -223.8; KI -328.7; KInI4 -546.5.
ΔE = 1×(-546.5) − 1×(-223.8) − 1×(-328.7) ≈ 6 ± 4 kJ/mol


GeSe2 + 2 SrSe ⟶ Sr2GeSe4   -3 ± 5 kcal/mol
2 Si3N4 + 5 Mg3N2 ⟶ 3 Mg5Si2N6   -69 ± 30 kcal/mol
SbF5 + XeF2 ⟶ XeSbF7   -12 ± 1.5 kcal/mol
8 CeO2 + Gd2O3 ⟶ Ce8Gd2O19   19 ± 11 kcal/mol
KF + 3 TbF3 ⟶ KTb3F10   -7 ± 2 kcal/mol
UO3 + B2O3 ⟶ UB2O6   -6 ± 3 kcal/mol
SiO2 + Tb2O3 ⟶ Tb2SiO5   -19 ± 3 kcal/mol
B2O3 + 3 MnO ⟶ Mn3B2O6   -24 ± 4 kcal/mol